# Mixtures of solids and their lowest-energy products at 0 K (calculated)

EuCl2 + NaCl: no products of lower energy found

CaI2 + CeI3: no products of lower energy found

* * *

AcCl3 + BCl3: no products of lower energy found
10 PuO2 + 10 Zr ⟶ 5 Pu2O3 + 3 Zr3O + ZrO2   -805 ± 80 kJ/mol
ErF3 + Ho: no products of lower energy found
SrTe + W: no products of lower energy found
IrS2 + CaS: no products of lower energy found
CaBr2 + WBr6: no products of lower energy found

* * *

5 SiSe2 + 6 Pr2Se3 -> Pr12Si5Se28   -9 ± 30 kcal/mol
RuBr3 + PbBr2: no products of lower energy found
3 CoF3 + Bi -> BiF3 + 3 CoF2   -137 ± 6 kcal/mol
Si3N4 + ErN: no products of lower energy found
2 SbCl3 + 3 In -> 2 Sb + 3 InCl2   -65 ± 5 kcal/mol
WBr6 + AgBr: no products of lower energy found

* * *

SnI4 + CrI3: no products of lower energy found
ZrTe2 + Bi: no products of lower energy found
Na2Se + Os: no products of lower energy found
UF6 + BiF3: no products of lower energy found
IrSe2 + 4 Li ⟶ Ir + 2 Li2Se   -174 ± 6 kcal/mol
2 InF3 + 3 Sr ⟶ 2 In + 3 SrF2   -376 ± 5 kcal/mol